## Mixtures of solids and their lowest-energy products at 0 K (computed)

Tm2Se3 + 2 Nd -> Tm + 2 NdSe + TmSe
Formation energies (kcal/mol): Tm2Se3 -246; Nd 0; Tm 0; NdSe -100; TmSe -93.
ΔE = 1×(0) + 2×(-100) + 1×(-93) − 1×(-246) − 2×(0) = -47 ± 6 kcal/mol

3 OsSe2 + 4 Y -> 3 Os + 2 Y2Se3
Formation energies (kcal/mol): OsSe2 -20.72; Y 0.00; Os 0.00; Y2Se3 -253.27.
ΔE = 3×(0.00) + 2×(-253.27) − 3×(-20.72) − 4×(0.00) ≈ -444 ± 11 kcal/mol

4 BiCl3 + 3 U -> 4 Bi + 3 UCl4
Formation energies (kcal/mol): BiCl3 -93; U 0; Bi 0; UCl4 -247.
ΔE = 4×(0) + 3×(-247) − 4×(-93) − 3×(0) = -369 ± 9 kcal/mol

Gd2O3 + Tc: no products of lower energy found

PdF4 + 2 Pb -> Pd + 2 PbF2
Formation energies (kcal/mol): PdF4 -130.8; Pb 0.0; Pd 0.0; PbF2 -160.6.
ΔE = 1×(0.0) + 2×(-160.6) − 1×(-130.8) − 2×(0.0) ≈ -190 ± 3 kcal/mol

PmI3 + LiI: no products of lower energy found

BaCl2 + CCl3: no products of lower energy found
2 TlBr + Ca ⟶ 2 Tl + CaBr2   -341 ± 10 kJ/mol
MnCl2 + AsCl3: no products of lower energy found
3 Hg2F2 + PdF4 ⟶ 5 HgF2 + PdHg   -289 ± 12 kJ/mol
TiTe2 + SnTe: no products of lower energy found
IrS2 + Ru ⟶ Ir + RuS2   -70 ± 13 kJ/mol
XeF2 + 2 Cs ⟶ Xe + 2 CsF   -959 ± 10 kJ/mol
ZrBr4 + Ru: no products of lower energy found

BCl3 + 3 Na -> B + 3 NaCl   -8.23 ± 0.14 eV
PtI2 + Ba -> Pt + BaI2   -5.98 ± 0.08 eV
GeF2 + 2 Rb -> Ge + 2 RbF   -5.07 ± 0.1 eV
Dy2S3 + Sm2S3: no products of lower energy found
HfI4 + CrI3: no products of lower energy found
HoI3 + Ga: no products of lower energy found
7 Ag2O + 2 Re -> 13 Ag + ReO3 + AgReO4   -11.54 ± 0.5 eV
MoS2 + PbS: no products of lower energy found

ZrF4 + PF5: no products of lower energy found
CeBr3 + TaBr5: no products of lower energy found
ZnCl2 + SbCl3: no products of lower energy found
Np2O5 + ReO2 ⟶ 2 NpO2 + ReO3   -28 ± 4 kcal/mol
CeCl3 + Y: no products of lower energy found
2 AsF3 + 3 Pb ⟶ 2 As + 3 PbF2   -66 ± 5 kcal/mol
PrCl3 + Ga: no products of lower energy found
Sb2S3 + 3 Sn ⟶ 2 Sb + 3 SnS   -38 ± 6 kcal/mol

Mn3N2 + Zn: no products of lower energy found
GeF4 + PbF2: no products of lower energy found
KF + Xe: no products of lower energy found
NbF5 + PuF4: no products of lower energy found

3 TlCl + Pm → 3 Tl + PmCl3   -87 ± 3 kcal/mol
SnTe + PtTe2: no products of lower energy found
Cs2Se + U: no products of lower energy found
EuBr2 + Mn: no products of lower energy found
CCl4 + SrCl2: no products of lower energy found
Pm2O3 + H2O: no products of lower energy found